Crystal structure (computed, machine-learned potential, ±3 kJ/mol per atom)

Mo2WTe2S4
Space group P3m1 (No. 156), 9 atoms in the conventional cell
Cell: a = 3.259 Å, c = 29.146 Å
Te ×1 at 0.0000 0.0000 0.4119; neighbours 3 Mo at 2.68 Å, 6 Te at 3.26 Å
Te ×1 at 0.0000 0.0000 0.2812; neighbours 3 Mo at 2.68 Å, 6 Te at 3.26 Å
Mo ×1 at 0.0000 0.0000 0.1191; neighbours 6 S at 2.42 Å
Mo ×1 at 0.3333 0.6667 0.3466; neighbours 6 Te at 2.68 Å, 6 Mo at 3.26 Å
W ×1 at 0.0000 0.0000 0.5753; neighbours 6 S at 2.43 Å
S ×1 at 0.3333 0.6667 0.0666; neighbours 3 Mo at 2.42 Å
S ×1 at 0.3333 0.6667 0.5226; neighbours 3 W at 2.43 Å
S ×1 at 0.3333 0.6667 0.1716; neighbours 3 Mo at 2.43 Å
S ×1 at 0.3333 0.6667 0.6279; neighbours 3 W at 2.43 Å
Volume 268.1 Å³ per formula unit, formation energy −550 kJ/mol